## Crystal structures (calculated, ±5 kJ/mol per atom)

### KNaB2H8
Space group R-3m (No. 166), 36 atoms in the conventional cell
Cell: a = 4.555 Å, c = 20.077 Å
K ×3 at 0.0000 0.0000 0.5000
Na ×3 at 0.6667 0.3333 0.3333
B ×6 at 0.6667 0.3333 0.5946
H ×6 at 0.6667 0.3333 0.6552
H ×18 at 0.9578 0.4789 0.5736
Volume 120.3 Å³ per formula unit, formation energy -474 kJ/mol

### KH4B5O10
Space group P2_1/c (No. 14), 80 atoms in the conventional cell
Cell: a = 9.407 Å, b = 7.451 Å, c = 11.335 Å, β = 97.40 °
K ×4 at 0.8282 0.5695 0.2675
B ×4 at 0.6727 0.3889 0.5520
B ×4 at 0.8684 0.5930 0.5735
B ×4 at 0.7972 0.4517 0.7551
B ×4 at 0.9324 0.3093 0.9326
B ×4 at 0.7527 0.5233 0.9615
H ×4 at 0.5598 0.3432 0.3976
H ×4 at 0.5973 0.6765 0.0131
H ×4 at 0.4069 0.8083 0.2797
H ×4 at 0.5374 0.9355 0.2751
O ×4 at 0.6882 0.3639 0.6711
O ×4 at 0.5647 0.3049 0.4822
O ×4 at 0.7661 0.4993 0.4997
O ×4 at 0.8808 0.5784 0.6926
O ×4 at 0.8955 0.3174 0.8140
O ×4 at 0.0414 0.1989 0.9840
O ×4 at 0.8614 0.4082 0.0097
O ×4 at 0.6827 0.6083 0.0430
O ×4 at 0.7236 0.5497 0.8424
O ×4 at 0.4410 0.9104 0.2369
Volume 197.0 Å³ per formula unit, formation energy -4354 kJ/mol